Crystal structure (calculated, ±5 kJ/mol per atom)

Sr2AgSb
Space group Fm-3m (No. 225), 16 atoms in the conventional cell
Cell: a = 7.868 Å
Sr ×8 at 0.7500 0.2500 0.2500; neighbours 4 Sb at 3.41 Å, 4 Ag at 3.41 Å, 6 Sr at 3.93 Å
Ag ×4 at 0.0000 0.5000 0.5000; neighbours 8 Sr at 3.41 Å
Sb ×4 at 0.0000 0.0000 0.5000; neighbours 8 Sr at 3.41 Å
Volume 121.8 Å³ per formula unit, formation energy -297 kJ/mol

Crystal structures (±1.2 kcal/mol per atom)

YAgSb2
Space group P4/nmm (No. 129), 8 atoms in the conventional cell, origin choice 2
Cell: a = 4.261 Å, c = 10.408 Å
Y ×2 at 0.7500 0.7500 0.7652; neighbours 8 Sb at 3.13–3.24 Å, 4 Ag at 3.49 Å, 4 Y at 4.26 Å
Ag ×2 at 0.7500 0.2500 0.5000; neighbours 4 Sb at 2.86 Å, 4 Ag at 3.01 Å, 4 Y at 3.49 Å
Sb ×2 at 0.7500 0.2500 0.0000; neighbours 4 Sb at 3.01 Å, 4 Y at 3.24 Å
Sb ×2 at 0.7500 0.7500 0.3173; neighbours 4 Ag at 2.86 Å, 4 Y at 3.13 Å
Volume 94.5 Å³ per formula unit, formation energy -69 kcal/mol
Same arrangement of atoms: SmFeSb2, NdAuSb2, UCuAs2, HoCuAs2

Yb2AgSb
Space group Fm-3m (No. 225), 16 atoms in the conventional cell
Cell: a = 7.455 Å
Yb ×8 at 0.2500 0.7500 0.7500; neighbours 4 Ag at 3.23 Å, 4 Sb at 3.23 Å, 6 Yb at 3.73 Å
Ag ×4 at 0.0000 0.5000 0.0000; neighbours 8 Yb at 3.23 Å
Sb ×4 at 0.0000 0.5000 0.5000; neighbours 8 Yb at 3.23 Å
Volume 103.6 Å³ per formula unit, formation energy -66 kcal/mol
Same arrangement of atoms: Ba2ZnIn, MgPm2Ga, LiZnCd2, ReIn2B